Crystal structures (computed, from a machine-learned potential, ±0.05 eV/atom)

SrMgEuBiO6
Space group F-43m (No. 216), 40 atoms in the conventional cell
Cell: a = 8.001 Å
Sr ×4 at 0.0000 0.5000 0.5000; neighbours 12 O at 2.83 Å
Eu ×4 at 0.5000 0.5000 0.5000; neighbours 12 O at 2.83 Å
Mg ×4 at 0.7500 0.2500 0.2500; neighbours 6 O at 1.98 Å
Bi ×4 at 0.7500 0.2500 0.7500; neighbours 6 O at 2.02 Å
O ×24 at 0.5027 0.2500 0.2500; neighbours 1 Mg at 1.98 Å, 1 Bi at 2.02 Å, 2 Sr at 2.83 Å, 2 Eu at 2.83 Å
Volume 128.0 Å³ per formula unit, formation energy -2.327 eV/atom
Same arrangement of atoms: NaLaVSbO6, KNiLaSbO6, CaPrFeHfO6, BaCoPrNbO6

EuMnBi2
Space group I4/mmm (No. 139), 16 atoms in the conventional cell
Cell: a = 4.513 Å, c = 22.488 Å
Eu ×4 at 0.5000 0.5000 0.3850; neighbours 8 Bi at 3.43 Å, 4 Mn at 3.78 Å, 4 Eu at 4.51 Å
Mn ×4 at 0.0000 0.5000 0.2500; neighbours 4 Bi at 2.87 Å, 4 Mn at 3.19 Å, 4 Eu at 3.78 Å
Bi ×4 at 0.0000 0.5000 0.5000; neighbours 4 Bi at 3.19 Å, 4 Eu at 3.43 Å
Bi ×4 at 0.5000 0.5000 0.1712; neighbours 4 Mn at 2.87 Å, 4 Eu at 3.43 Å
Volume 114.5 Å³ per formula unit, formation energy -0.582 eV/atom
Same arrangement of atoms: SrCdBi2, YbMnSb2

EuMnBiNbO6
Space group F-43m (No. 216), 40 atoms in the conventional cell
Cell: a = 7.985 Å
Eu ×4 at 0.7500 0.2500 0.2500; neighbours 12 O at 2.82 Å
Mn ×4 at 0.5000 0.5000 0.5000; neighbours 6 O at 2.03 Å
Nb ×4 at 0.5000 0.5000 0.0000; neighbours 6 O at 1.96 Å
Bi ×4 at 0.7500 0.2500 0.7500; neighbours 12 O at 2.82 Å
O ×24 at 0.7543 0.0000 0.0000; neighbours 1 Nb at 1.96 Å, 1 Mn at 2.03 Å, 2 Eu at 2.82 Å, 2 Bi at 2.82 Å
Volume 127.3 Å³ per formula unit, formation energy -2.298 eV/atom
Same arrangement of atoms: BaTbEuSnO6, KCaEuWO6, BaTbEuVO6, NaCaDyFeO6

NaEuBiWO6
Space group F-43m (No. 216), 40 atoms in the conventional cell
Cell: a = 8.361 Å
Na ×4 at 0.7500 0.2500 0.7500; neighbours 12 O at 2.96 Å
Eu ×4 at 0.2500 0.7500 0.2500; neighbours 12 O at 2.96 Å
Bi ×4 at 0.0000 0.0000 0.0000; neighbours 6 O at 2.27 Å
W ×4 at 0.0000 0.0000 0.5000; neighbours 6 O at 1.91 Å
O ×24 at 0.7719 0.0000 0.5000; neighbours 1 W at 1.91 Å, 1 Bi at 2.27 Å, 2 Na at 2.96 Å, 2 Eu at 2.96 Å
Volume 146.1 Å³ per formula unit, formation energy -2.087 eV/atom
Same arrangement of atoms: CaZrTiSnO6, BaSrCaMoO6, SrSmZrTiO6, BaCaNiBiO6

Eu2BiNbO6
Space group Pn-3 (No. 201), 40 atoms in the conventional cell, origin choice 2
Cell: a = 8.370 Å
Eu ×2 at 0.2500 0.2500 0.2500; neighbours 12 O at 2.95 Å
Eu ×6 at 0.7500 0.7500 0.2500; neighbours 8 O at 2.48–3.05 Å
Nb ×4 at 0.0000 0.0000 0.0000; neighbours 6 O at 1.99 Å
Bi ×4 at 0.5000 0.5000 0.5000; neighbours 6 O at 2.31 Å
O ×24 at 0.9632 0.0456 0.2300; neighbours 1 Nb at 1.99 Å, 1 Bi at 2.31 Å, 3 Eu at 2.48–3.05 Å
Volume 146.6 Å³ per formula unit, formation energy -2.628 eV/atom
Same arrangement of atoms: Sr2CeZrO6, Ca2YBiO6, LaEu2SbO6, Sr2LaSbO6

SrEuBiNbO6
Space group P1 (No. 1), 40 atoms in the conventional cell
Cell: a = 8.334 Å, b = 8.421 Å, c = 8.556 Å, α = 88.41 °, β = 89.65 °, γ = 88.25 °
Sr ×1 at 0.0056 0.4699 0.4864; neighbours 8 O at 2.48–3.15 Å
Sr ×1 at 0.4821 0.4904 0.9847; neighbours 8 O at 2.48–3.33 Å
Sr ×1 at 0.5042 0.9412 0.0040; neighbours 8 O at 2.45–3.28 Å
Sr ×1 at 0.0002 0.5133 0.9229; neighbours 8 O at 2.48–2.96 Å
Eu ×1 at 0.5026 0.0122 0.4390; neighbours 7 O at 2.44–2.82 Å
Eu ×1 at 0.0189 0.0120 0.4995; neighbours 7 O at 2.53–2.78 Å
Eu ×1 at 0.0020 0.9612 0.9695; neighbours 7 O at 2.37–3.28 Å
Eu ×1 at 0.5057 0.4653 0.4785; neighbours 10 O at 2.50–3.14 Å
Nb ×1 at 0.7533 0.7335 0.2574; neighbours 6 O at 1.88–2.21 Å
Nb ×1 at 0.2517 0.2551 0.2368; neighbours 6 O at 1.85–2.27 Å
Nb ×1 at 0.2533 0.7600 0.7311; neighbours 6 O at 1.84–2.27 Å
Nb ×1 at 0.7478 0.2422 0.7512; neighbours 6 O at 1.86–2.27 Å
Bi ×1 at 0.2632 0.2345 0.7437; neighbours 6 O at 2.14–2.65 Å
Bi ×1 at 0.7239 0.7420 0.6947; neighbours 4 O at 2.08–2.64 Å
Bi ×1 at 0.7579 0.2600 0.2099; neighbours 6 O at 2.12–2.92 Å
Bi ×1 at 0.2533 0.7282 0.2362; neighbours 6 O at 2.13–2.85 Å
O ×1 at 0.9420 0.7552 0.3738; neighbours 1 Nb at 1.88 Å, 1 Eu at 2.54 Å, 1 Sr at 2.60 Å, 1 Bi at 2.85 Å
O ×1 at 0.0319 0.2372 0.2992; neighbours 1 Nb at 1.91 Å, 1 Bi at 2.41 Å, 1 Eu at 2.53 Å, 1 Sr at 2.57 Å
O ×1 at 0.0265 0.8142 0.7381; neighbours 1 Nb at 1.93 Å, 2 Eu at 2.37–2.60 Å, 1 Bi at 2.64 Å, 1 Sr at 2.96 Å
O ×1 at 0.9881 0.2315 0.7354; neighbours 1 Nb at 2.01 Å, 1 Bi at 2.30 Å, 2 Eu at 2.78–2.99 Å, 2 Sr at 2.89 Å
O ×1 at 0.6954 0.9525 0.2319; neighbours 1 Nb at 1.90 Å, 1 Eu at 2.44 Å, 1 Sr at 2.53 Å, 1 Bi at 2.66 Å
O ×1 at 0.7333 0.0501 0.8610; neighbours 1 Nb at 1.86 Å, 1 Sr at 2.45 Å, 1 Eu at 2.51 Å
O ×1 at 0.2970 0.0354 0.2054; neighbours 1 Nb at 1.90 Å, 1 Sr at 2.56 Å, 1 Bi at 2.63 Å, 2 Eu at 2.64–3.28 Å
O ×1 at 0.2774 0.9899 0.8234; neighbours 1 Nb at 2.13 Å, 1 Bi at 2.15 Å, 1 Sr at 2.47 Å, 1 Eu at 2.62 Å
O ×1 at 0.8315 0.7202 0.0512; neighbours 1 Nb at 1.88 Å, 2 Sr at 2.48–3.28 Å, 1 Eu at 2.59 Å
O ×1 at 0.2130 0.7077 0.9904; neighbours 1 Bi at 2.14 Å, 1 Nb at 2.27 Å, 3 Sr at 2.53–3.17 Å, 1 Eu at 2.73 Å
O ×1 at 0.7603 0.3536 0.9777; neighbours 1 Bi at 2.12 Å, 1 Nb at 2.18 Å, 2 Sr at 2.48–2.56 Å
O ×1 at 0.2241 0.3316 0.0335; neighbours 1 Nb at 1.85 Å, 2 Sr at 2.55–2.59 Å, 1 Bi at 2.65 Å
O ×1 at 0.5034 0.6971 0.1846; neighbours 1 Bi at 2.14 Å, 1 Nb at 2.21 Å, 2 Sr at 2.48–2.54 Å, 1 Eu at 3.14 Å
O ×1 at 0.4944 0.2864 0.2428; neighbours 1 Nb at 2.05 Å, 1 Bi at 2.22 Å, 2 Eu at 2.55–2.82 Å, 1 Sr at 2.76 Å
O ×1 at 0.4887 0.7228 0.7999; neighbours 1 Nb at 2.06 Å, 1 Bi at 2.16 Å, 2 Sr at 2.48–2.58 Å
O ×1 at 0.5277 0.3204 0.7485; neighbours 1 Nb at 1.93 Å, 1 Bi at 2.34 Å, 1 Sr at 2.53 Å, 1 Eu at 2.59 Å
O ×1 at 0.7610 0.4898 0.3067; neighbours 1 Nb at 2.08 Å, 1 Bi at 2.13 Å, 1 Sr at 2.56 Å, 1 Eu at 2.59 Å
O ×1 at 0.7941 0.5014 0.6899; neighbours 1 Bi at 2.09 Å, 1 Nb at 2.27 Å, 2 Sr at 2.48–2.65 Å, 1 Eu at 3.05 Å
O ×1 at 0.2486 0.4877 0.3196; neighbours 1 Nb at 2.10 Å, 1 Bi at 2.13 Å, 1 Sr at 2.48 Å, 1 Eu at 2.54 Å
O ×1 at 0.2183 0.5427 0.6965; neighbours 1 Nb at 1.89 Å, 3 Sr at 2.63–3.33 Å, 1 Bi at 2.63 Å, 1 Eu at 3.09 Å
O ×1 at 0.6198 0.7367 0.4749; neighbours 1 Bi at 2.08 Å, 1 Nb at 2.16 Å, 2 Eu at 2.50 Å
O ×1 at 0.2830 0.8384 0.5308; neighbours 1 Nb at 1.84 Å, 2 Eu at 2.49–2.62 Å, 1 Bi at 2.73 Å
O ×1 at 0.7343 0.1722 0.5420; neighbours 1 Nb at 1.91 Å, 3 Eu at 2.56–3.11 Å, 1 Bi at 2.92 Å
O ×1 at 0.2807 0.2043 0.4971; neighbours 1 Bi at 2.14 Å, 1 Nb at 2.27 Å, 3 Eu at 2.48–2.93 Å, 1 Sr at 3.15 Å
Volume 150.0 Å³ per formula unit, formation energy -2.674 eV/atom

SrEuBiNbO6
Space group P1 (No. 1), 20 atoms in the conventional cell
Cell: a = 5.883 Å, b = 6.014 Å, c = 8.264 Å, α = 89.98 °, β = 89.09 °, γ = 89.94 °
Sr ×1 at 0.9693 0.0599 0.2396; neighbours 8 O at 2.43–3.25 Å
Sr ×1 at 0.9945 0.9558 0.7490; neighbours 8 O at 2.48–2.90 Å
Eu ×1 at 0.5315 0.5591 0.2591; neighbours 8 O at 2.42–3.24 Å
Eu ×1 at 0.5042 0.4555 0.7506; neighbours 8 O at 2.47–2.91 Å
Nb ×1 at 0.4826 0.0043 0.0060; neighbours 6 O at 1.90–2.14 Å
Nb ×1 at 0.0175 0.5051 0.4937; neighbours 6 O at 1.90–2.14 Å
Bi ×1 at 0.0201 0.5052 0.9898; neighbours 6 O at 2.13–2.70 Å
Bi ×1 at 0.4797 0.0057 0.5096; neighbours 6 O at 2.13–2.69 Å
O ×1 at 0.1982 0.1863 0.9493; neighbours 1 Nb at 2.06 Å, 1 Bi at 2.21 Å, 2 Sr at 2.48–2.84 Å, 1 Eu at 2.91 Å
O ×1 at 0.3010 0.6879 0.5526; neighbours 1 Nb at 2.06 Å, 1 Bi at 2.21 Å, 2 Eu at 2.47–2.87 Å, 1 Sr at 2.90 Å
O ×1 at 0.7512 0.8244 0.0407; neighbours 1 Nb at 1.94 Å, 1 Bi at 2.52 Å, 2 Sr at 2.54–2.89 Å, 1 Eu at 2.72 Å
O ×1 at 0.7497 0.3252 0.4575; neighbours 1 Nb at 1.94 Å, 2 Eu at 2.53–2.91 Å, 1 Bi at 2.53 Å, 1 Sr at 2.72 Å
O ×1 at 0.2962 0.7196 0.9273; neighbours 1 Bi at 2.13 Å, 1 Nb at 2.14 Å, 2 Eu at 2.47–3.24 Å, 1 Sr at 2.72 Å
O ×1 at 0.2043 0.2212 0.5728; neighbours 1 Bi at 2.13 Å, 1 Nb at 2.14 Å, 2 Sr at 2.48–3.25 Å, 1 Eu at 2.71 Å
O ×1 at 0.6394 0.2714 0.0576; neighbours 1 Nb at 1.91 Å, 2 Eu at 2.48–2.89 Å, 1 Bi at 2.70 Å, 1 Sr at 2.78 Å
O ×1 at 0.8606 0.7727 0.4442; neighbours 1 Nb at 1.90 Å, 2 Sr at 2.49–2.87 Å, 1 Bi at 2.69 Å, 1 Eu at 2.80 Å
O ×1 at 0.3626 0.9380 0.2152; neighbours 1 Nb at 1.90 Å, 1 Sr at 2.43 Å, 1 Eu at 2.51 Å, 1 Bi at 2.57 Å
O ×1 at 0.1399 0.4407 0.2850; neighbours 1 Nb at 1.90 Å, 1 Eu at 2.42 Å, 1 Sr at 2.53 Å, 1 Bi at 2.58 Å
O ×1 at 0.5782 0.0314 0.7613; neighbours 1 Nb at 2.10 Å, 1 Bi at 2.17 Å, 1 Sr at 2.49 Å, 1 Eu at 2.59 Å
O ×1 at 0.9191 0.5304 0.7388; neighbours 1 Nb at 2.10 Å, 1 Bi at 2.17 Å, 1 Eu at 2.48 Å, 1 Sr at 2.60 Å
Volume 146.2 Å³ per formula unit, formation energy -2.688 eV/atom

SrEuBiNbO6
Space group F-43m (No. 216), 40 atoms in the conventional cell
Cell: a = 8.453 Å
Sr ×4 at 0.2500 0.2500 0.7500; neighbours 12 O at 2.99 Å
Eu ×4 at 0.7500 0.2500 0.7500; neighbours 12 O at 2.99 Å
Nb ×4 at 0.0000 0.5000 0.5000; neighbours 6 O at 1.97 Å
Bi ×4 at 0.5000 0.5000 0.5000; neighbours 6 O at 2.26 Å
O ×24 at 0.7674 0.0000 0.0000; neighbours 1 Nb at 1.97 Å, 1 Bi at 2.26 Å, 2 Sr at 2.99 Å, 2 Eu at 2.99 Å
Volume 151.0 Å³ per formula unit, formation energy -2.544 eV/atom
Same arrangement of atoms: SrCoPrDyO6, BaCaCeTiO6, SrCeEuNbO6, CaLaFeVO6